# Crystal structures (calculated, from a machine-learned potential, ±0.05 eV per atom)

TiBrO
Space group P2/m (No. 10), 12 atoms in the conventional cell
Cell: a = 7.714 Å, b = 3.386 Å, c = 10.312 Å, β = 107.55 °
Ti ×2 at 0.1391 0.0000 0.2412
Ti ×2 at 0.5795 0.0000 0.3901
Br ×2 at 0.5955 0.0000 0.8594
Br ×2 at 0.8725 0.0000 0.3322
O ×2 at 0.6618 0.0000 0.5839
O ×2 at 0.0015 0.0000 0.9349
Volume 64.2 Å³ per formula unit, formation energy -4.22 eV per formula unit

Y4NiB13
Space group P4/mnc (No. 128), 36 atoms in the conventional cell
Cell: a = 7.299 Å, c = 6.884 Å
Y ×8 at 0.1844 0.6793 0.5000
Ni ×2 at 0.0000 0.0000 0.5000
B ×2 at 0.0000 0.0000 0.0000
B ×8 at 0.4080 0.9080 0.2500
B ×16 at 0.0399 0.1702 0.2441
Volume 183.4 Å³ per formula unit, formation energy -9.39 eV per formula unit
Same arrangement of atoms: Tm4CoB13, Y4CoB13, Tb4CoB13, Tb4NiB13

NaMgNiIO6
Space group P312 (No. 149), 10 atoms in the conventional cell
Cell: a = 5.151 Å, c = 5.747 Å
Na ×1 at 0.6667 0.3333 0.0000
Mg ×1 at 0.6667 0.3333 0.5000
Ni ×1 at 0.0000 0.0000 0.5000
I ×1 at 0.3333 0.6667 0.5000
O ×6 at 0.6380 0.6640 0.6789
Volume 132.1 Å³ per formula unit, formation energy -13.96 eV per formula unit

TlSr2MgYFe2O7
Space group P4/mmm (No. 123), 14 atoms in the conventional cell
Cell: a = 3.844 Å, c = 14.057 Å
Sr ×2 at 0.5000 0.5000 0.8330
Y ×1 at 0.5000 0.5000 0.5000
Mg ×1 at 0.0000 0.0000 0.5000
Tl ×1 at 0.0000 0.0000 0.0000
Fe ×2 at 0.0000 0.0000 0.6735
O ×4 at 0.5000 0.0000 0.5920
O ×2 at 0.0000 0.0000 0.8062
O ×1 at 0.5000 0.5000 0.0000
Volume 207.7 Å³ per formula unit, formation energy -28.00 eV per formula unit

SrMg15
Space group P-6m2 (No. 187), 16 atoms in the conventional cell
Cell: a = 6.576 Å, c = 10.465 Å
Sr ×1 at 0.0000 0.0000 0.5000
Mg ×1 at 0.0000 0.0000 0.0000
Mg ×3 at 0.0135 0.5068 0.5000
Mg ×3 at 0.9947 0.4973 0.0000
Mg ×6 at 0.1697 0.3395 0.2388
Mg ×2 at 0.6667 0.3333 0.2588
Volume 392.0 Å³ per formula unit, formation energy 0.64 eV per formula unit
Same arrangement of atoms: RbMg15

Li12CoNi3C4P4O28
Space group Pm (No. 6), 52 atoms in the conventional cell
Cell: a = 8.292 Å, b = 6.315 Å, c = 9.762 Å, β = 95.71 °
Li ×1 at 0.8958 0.5000 0.3962
Li ×1 at 0.8966 0.5000 0.8977
Li ×2 at 0.7273 0.7348 0.1320
Li ×2 at 0.7267 0.7337 0.6317
Li ×2 at 0.2739 0.2351 0.3662
Li ×2 at 0.2715 0.2349 0.8693
Li ×1 at 0.1039 0.0000 0.1035
Li ×1 at 0.1037 0.0000 0.6030
Co ×1 at 0.3322 0.5000 0.6070
Ni ×1 at 0.6687 0.0000 0.3948
Ni ×1 at 0.6681 0.0000 0.8956
Ni ×1 at 0.3326 0.5000 0.1043
P ×1 at 0.5884 0.5000 0.3633
P ×1 at 0.5886 0.5000 0.8660
P ×1 at 0.4128 0.0000 0.1351
P ×1 at 0.4127 0.0000 0.6344
C ×1 at 0.9588 0.0000 0.3399
C ×1 at 0.9581 0.0000 0.8401
C ×1 at 0.0426 0.5000 0.1601
C ×1 at 0.0380 0.5000 0.6611
O ×1 at 0.9283 0.0000 0.4657
O ×1 at 0.8978 0.5000 0.1949
O ×1 at 0.9285 0.0000 0.9661
O ×1 at 0.8360 0.0000 0.2473
O ×1 at 0.8932 0.5000 0.6963
O ×1 at 0.8348 0.0000 0.7480
O ×2 at 0.6950 0.6884 0.4157
O ×2 at 0.6944 0.6885 0.9191
O ×1 at 0.5784 0.0000 0.0813
O ×1 at 0.5643 0.5000 0.2042
O ×1 at 0.5781 0.0000 0.5803
O ×1 at 0.5665 0.5000 0.7071
O ×1 at 0.4371 0.0000 0.2941
O ×1 at 0.4231 0.5000 0.4173
O ×1 at 0.4369 0.0000 0.7934
O ×1 at 0.4215 0.5000 0.9178
O ×2 at 0.3059 0.8117 0.0829
O ×2 at 0.3053 0.1879 0.5822
O ×1 at 0.1657 0.5000 0.2525
O ×1 at 0.1038 0.0000 0.3051
O ×1 at 0.1607 0.5000 0.7539
O ×1 at 0.0730 0.5000 0.0343
O ×1 at 0.1029 0.0000 0.8048
O ×1 at 0.0676 0.5000 0.5353
Volume 508.6 Å³ per formula unit, formation energy -114.19 eV per formula unit

SrEuVWO6
Space group F-43m (No. 216), 40 atoms in the conventional cell
Cell: a = 7.845 Å
Sr ×4 at 0.5000 0.0000 0.5000
Eu ×4 at 0.0000 0.0000 0.5000
V ×4 at 0.7500 0.2500 0.2500
W ×4 at 0.2500 0.7500 0.7500
O ×24 at 0.0032 0.7500 0.7500
Volume 120.7 Å³ per formula unit, formation energy -28.83 eV per formula unit
Same arrangement of atoms: KCaCeNbO6, KLaInSbO6, SrCaTbVO6, KCaTbBiO6

HfRh2Al
Space group Fm-3m (No. 225), 16 atoms in the conventional cell
Cell: a = 6.234 Å
Hf ×4 at 0.5000 0.5000 0.0000
Al ×4 at 0.0000 0.5000 0.0000
Rh ×8 at 0.7500 0.7500 0.2500
Volume 60.6 Å³ per formula unit, formation energy -4.22 eV per formula unit
Same arrangement of atoms: ZrPd2Al, HfZrRh2, ZrCo2In, Lu2TcAu

# Crystal structures (±1.2 kcal/mol per atom)

Cu2NSe2O10
Space group C2/m (No. 12), 30 atoms in the conventional cell
Cell: a = 9.322 Å, b = 6.137 Å, c = 8.058 Å, β = 118.95 °
Cu ×4 at 0.7500 0.2500 0.5000; neighbours 6 O at 1.83–2.35 Å
Se ×4 at 0.4302 0.5000 0.2208; neighbours 4 O at 1.59–1.70 Å
N ×2 at 0.0000 0.5000 0.0000
O ×4 at 0.8324 0.0000 0.3417; neighbours 1 Se at 1.63 Å, 2 Cu at 2.35 Å
O ×4 at 0.3220 0.5000 0.9960; neighbours 1 Se at 1.59 Å
O ×8 at 0.5528 0.7234 0.2827; neighbours 1 Se at 1.70 Å, 1 Cu at 1.83 Å
O ×4 at 0.3232 0.0000 0.4409; neighbours 2 Cu at 1.83 Å
Volume 201.7 Å³ per formula unit, formation energy 10 kcal/mol

LiV6O11F
Space group P1 (No. 1), 19 atoms in the conventional cell
Cell: a = 4.619 Å, b = 4.657 Å, c = 8.717 Å, α = 89.81 °, β = 89.77 °, γ = 87.55 °
Li ×1 at 0.0066 0.4937 0.6093; neighbours 4 O at 1.77–1.86 Å
V ×1 at 0.0190 0.0189 0.9820; neighbours 5 O at 1.72–1.96 Å, 1 F at 2.10 Å, 1 V at 2.75 Å
V ×1 at 0.9991 0.9978 0.6666; neighbours 6 O at 1.94–2.04 Å, 2 V at 2.75–2.85 Å
V ×1 at 0.0051 0.0057 0.3399; neighbours 5 O at 1.92–2.04 Å, 1 F at 2.03 Å, 1 V at 2.85 Å
V ×1 at 0.5317 0.5312 0.8382; neighbours 6 O at 1.79–2.22 Å
V ×1 at 0.4545 0.4550 0.1640; neighbours 5 O at 1.73–1.93 Å, 1 F at 2.38 Å
V ×1 at 0.5163 0.5179 0.4913; neighbours 6 O at 1.81–2.15 Å
O ×1 at 0.1952 0.2043 0.8415; neighbours 3 V at 1.72–2.22 Å
O ×1 at 0.1897 0.2027 0.5030; neighbours 1 Li at 1.82 Å, 3 V at 1.92–2.15 Å
O ×1 at 0.1936 0.1984 0.1609; neighbours 3 V at 1.73–2.01 Å
O ×1 at 0.3042 0.6975 0.0006; neighbours 3 V at 1.91–1.96 Å
O ×1 at 0.3039 0.6929 0.6691; neighbours 1 Li at 1.77 Å, 3 V at 1.95–1.99 Å
O ×1 at 0.3005 0.6921 0.3288; neighbours 3 V at 1.90–1.96 Å
O ×1 at 0.6924 0.2997 0.0001; neighbours 3 V at 1.91–1.96 Å
O ×1 at 0.6910 0.3004 0.6678; neighbours 1 Li at 1.82 Å, 3 V at 1.96–1.99 Å
O ×1 at 0.6862 0.2961 0.3292; neighbours 3 V at 1.90–1.96 Å
O ×1 at 0.8055 0.7931 0.8354; neighbours 3 V at 1.79–1.98 Å
O ×1 at 0.7944 0.7786 0.5029; neighbours 3 V at 1.81–2.04 Å, 1 Li at 1.86 Å
F ×1 at 0.8111 0.8100 0.1621; neighbours 3 V at 2.03–2.38 Å
Volume 187.3 Å³ per formula unit, formation energy -1100 kcal/mol

CsCuAlF6
Space group C2/m (No. 12), 36 atoms in the conventional cell
Cell: a = 12.083 Å, b = 7.040 Å, c = 7.110 Å, β = 122.69 °
Cs ×4 at 0.3694 0.0000 0.1230; neighbours 18 F at 3.01–3.75 Å
Al ×2 at 0.5000 0.5000 0.5000; neighbours 6 F at 1.79–1.81 Å
Al ×2 at 0.5000 0.5000 0.0000; neighbours 6 F at 1.78–1.85 Å
Cu ×4 at 0.2500 0.2500 0.5000; neighbours 6 F at 1.91–2.18 Å
F ×4 at 0.9581 0.0000 0.2143; neighbours 2 Al at 1.81–1.85 Å, 3 Cs at 3.34–3.63 Å
F ×4 at 0.3224 0.0000 0.5672; neighbours 2 Cu at 1.91 Å, 3 Cs at 3.14–3.68 Å
F ×8 at 0.6208 0.3208 0.1470; neighbours 1 Al at 1.78 Å, 1 Cu at 2.18 Å, 3 Cs at 3.01–3.71 Å
F ×8 at 0.6205 0.6809 0.5740; neighbours 1 Al at 1.79 Å, 1 Cu at 1.96 Å, 3 Cs at 3.07–3.75 Å
Volume 127.3 Å³ per formula unit, formation energy -648 kcal/mol

MgNbOs2
Space group Fm-3m (No. 225), 16 atoms in the conventional cell
Cell: a = 6.246 Å
Mg ×4 at 0.0000 0.5000 0.5000; neighbours 8 Os at 2.70 Å, 6 Nb at 3.12 Å
Nb ×4 at 0.0000 0.5000 0.0000; neighbours 8 Os at 2.70 Å, 6 Mg at 3.12 Å
Os ×8 at 0.7500 0.2500 0.7500; neighbours 4 Mg at 2.70 Å, 4 Nb at 2.70 Å, 6 Os at 3.12 Å
Volume 60.9 Å³ per formula unit, formation energy -5 kcal/mol

PuTe2
Space group P4/nmm (No. 129), 6 atoms in the conventional cell, origin choice 2
Cell: a = 4.408 Å, c = 8.884 Å
Pu ×2 at 0.7500 0.7500 0.7276; neighbours 9 Te at 3.21–3.27 Å, 4 Pu at 4.41 Å
Te ×2 at 0.7500 0.7500 0.3665; neighbours 5 Pu at 3.21–3.23 Å
Te ×2 at 0.7500 0.2500 0.0000; neighbours 4 Te at 3.12 Å, 4 Pu at 3.27 Å
Volume 86.3 Å³ per formula unit, formation energy -89 kcal/mol

RbAg4I5
Space group P1 (No. 1), 40 atoms in the conventional cell
Cell: a = 10.914 Å, b = 11.153 Å, c = 11.259 Å, α = 89.50 °, β = 89.93 °, γ = 88.79 °
Rb ×1 at 0.1484 0.8665 0.1099; neighbours 7 I at 3.50–4.55 Å
Rb ×1 at 0.3638 0.3672 0.8821; neighbours 7 I at 3.56–4.54 Å
Rb ×1 at 0.6080 0.1321 0.3731; neighbours 7 I at 3.51–4.45 Å
Rb ×1 at 0.8639 0.6067 0.6208; neighbours 7 I at 3.52–4.51 Å
Ag ×1 at 0.4333 0.7392 0.9080; neighbours 4 I at 2.79–2.95 Å
Ag ×1 at 0.4458 0.6873 0.2917; neighbours 4 I at 2.78–3.09 Å
Ag ×1 at 0.8736 0.9870 0.6934; neighbours 4 I at 2.84–2.89 Å
Ag ×1 at 0.8193 0.2581 0.0279; neighbours 4 I at 2.83–2.97 Å
Ag ×1 at 0.6375 0.4801 0.2993; neighbours 4 I at 2.80–2.95 Å
Ag ×1 at 0.4090 0.9146 0.5664; neighbours 4 I at 2.76–3.13 Å
Ag ×1 at 0.8909 0.8842 0.3908; neighbours 5 I at 2.82–3.40 Å
Ag ×1 at 0.7287 0.5163 0.0460; neighbours 4 I at 2.82–2.92 Å
Ag ×1 at 0.9106 0.5338 0.2558; neighbours 4 I at 2.80–2.98 Å
Ag ×1 at 0.7841 0.0123 0.9414; neighbours 4 I at 2.87–2.96 Å
Ag ×1 at 0.0398 0.1986 0.7183; neighbours 4 I at 2.82–2.90 Å
Ag ×1 at 0.6955 0.7667 0.9546; neighbours 4 I at 2.83–2.93 Å
Ag ×1 at 0.2246 0.2344 0.5226; neighbours 4 I at 2.80–2.90 Å
Ag ×1 at 0.2352 0.4915 0.4327; neighbours 4 I at 2.83–2.95 Å
Ag ×1 at 0.3281 0.9919 0.8018; neighbours 4 I at 2.78–3.00 Å
Ag ×1 at 0.9955 0.2711 0.2327; neighbours 4 I at 2.77–3.02 Å
I ×1 at 0.0654 0.0297 0.5282; neighbours 4 Ag at 2.84–2.97 Å
I ×1 at 0.0673 0.6894 0.3727; neighbours 3 Ag at 2.80–2.91 Å, 2 Rb at 3.66–3.69 Å
I ×1 at 0.1311 0.4307 0.6665; neighbours 3 Ag at 2.85–2.95 Å, 2 Rb at 3.52–3.57 Å
I ×1 at 0.1582 0.1274 0.9307; neighbours 2 Ag at 2.78–2.82 Å, 2 Rb at 3.53–3.56 Å
I ×1 at 0.2429 0.2906 0.2804; neighbours 3 Ag at 2.77–2.83 Å, 1 Rb at 4.45 Å
I ×1 at 0.2766 0.7646 0.7122; neighbours 3 Ag at 2.76–2.81 Å
I ×1 at 0.3284 0.6041 0.0896; neighbours 2 Ag at 2.79 Å, 2 Rb at 3.50–3.56 Å
I ×1 at 0.3759 0.9257 0.3239; neighbours 2 Ag at 2.76–2.78 Å, 2 Rb at 3.51–3.54 Å
I ×1 at 0.4402 0.1624 0.6423; neighbours 3 Ag at 2.81–2.93 Å, 2 Rb at 3.55–3.64 Å
I ×1 at 0.4822 0.5371 0.4891; neighbours 3 Ag at 2.80–2.83 Å, 1 Rb at 4.51 Å
I ×1 at 0.5292 0.9661 0.9819; neighbours 4 Ag at 2.86–3.00 Å, 1 Rb at 4.55 Å
I ×1 at 0.5819 0.3155 0.1191; neighbours 3 Ag at 2.82–2.89 Å, 2 Rb at 3.51–3.61 Å
I ×1 at 0.6200 0.5653 0.8227; neighbours 3 Ag at 2.82–2.95 Å, 2 Rb at 3.53–3.66 Å
I ×1 at 0.6936 0.8740 0.5517; neighbours 3 Ag at 2.82–3.13 Å, 2 Rb at 3.56–3.60 Å
I ×1 at 0.7136 0.7172 0.2102; neighbours 6 Ag at 2.92–3.40 Å
I ×1 at 0.7825 0.2142 0.7822; neighbours 4 Ag at 2.84–2.90 Å
I ×1 at 0.8389 0.3548 0.4226; neighbours 3 Ag at 2.85–2.92 Å, 2 Rb at 3.62 Å
I ×1 at 0.8783 0.0486 0.1842; neighbours 4 Ag at 2.87–2.97 Å, 2 Rb at 3.64–3.74 Å
I ×1 at 0.9349 0.8101 0.8695; neighbours 3 Ag at 2.83–2.88 Å, 2 Rb at 3.64–3.71 Å
I ×1 at 0.9848 0.4497 0.0300; neighbours 4 Ag at 2.83–3.02 Å, 1 Rb at 4.54 Å
Volume 342.5 Å³ per formula unit, formation energy -136 kcal/mol